# Reaction energies between solids at 0 K (calculated)

6 NaF + Sc2O3 → 3 Na2O + 2 ScF3   8.63 ± 0.3 eV
3 Li2Se + 2 ScBr3 → 6 LiBr + Sc2Se3   -3.46 ± 0.5 eV
3 CaS + 2 LaI3 → 3 CaI2 + La2S3   -0.43 ± 0.3 eV
3 Rb2S + 2 GdBr3 → 6 RbBr + Gd2S3   -8.42 ± 0.4 eV
2 CdBr2 + HfTe2 → 2 CdTe + HfBr4   -0.17 ± 0.3 eV
3 ZnO + 2 GaF3 → 3 ZnF2 + Ga2O3   -0.92 ± 0.2 eV
LiCl + KI → LiI + KCl   0.31 ± 0.03 eV
2 BaTe + HfI4 → 2 BaI2 + HfTe2   -2.07 ± 0.3 eV
AlBr3 + LaN → AlN + LaBr3   -4.46 ± 0.2 eV
4 NdN + 3 ZrS2 → 2 Nd2S3 + Zr3N4   -7.68 ± 0.6 eV